Polymorphs of CsLiSO4 (computed, ±7 meV/atom)

1) Pnma, 162.7 Å³ per formula unit, relative energy 114 meV/atom
   Cs: 5 O at 2.92–3.09 Å
   Li: 3 O at 1.84–1.88 Å
   S: 4 O at 1.46–1.48 Å
   O: 1 S at 1.48 Å, 1 Li at 1.84 Å, 1 Cs at 3.04 Å
   O: 1 S at 1.48 Å, 1 Li at 1.88 Å, 1 Cs at 2.99 Å
   O: 1 S at 1.46 Å, 2 Cs at 2.92–3.09 Å
2) P2_1/c, 110.8 Å³ per formula unit, relative energy 0 meV/atom
   Cs: 15 O at 3.03–3.98 Å
   Li: 4 O at 1.90–1.92 Å
   S: 4 O at 1.47 Å
   O: 1 S at 1.48 Å, 1 Li at 1.92 Å, 4 Cs at 3.03–3.98 Å
   O: 1 S at 1.47 Å, 1 Li at 1.90 Å, 3 Cs at 3.22–3.42 Å
   O: 1 S at 1.48 Å, 1 Li at 1.91 Å, 4 Cs at 3.03–3.96 Å
   O: 1 S at 1.47 Å, 1 Li at 1.90 Å, 4 Cs at 3.14–3.93 Å
3) Pnma, 109.9 Å³ per formula unit, relative energy 2 meV/atom
   Cs: 15 O at 3.15–3.83 Å
   Li: 4 O at 1.88–1.90 Å
   S: 4 O at 1.46 Å
   O: 1 S at 1.47 Å, 1 Li at 1.88 Å, 4 Cs at 3.33–3.61 Å
   O: 1 S at 1.46 Å, 1 Li at 1.89 Å, 3 Cs at 3.35–3.42 Å
   O: 1 S at 1.48 Å, 1 Li at 1.90 Å, 4 Cs at 3.15–3.83 Å


Polymorphs of CsLuMo2O8 (±8 kJ/mol)

a) C2/c, 158.8 Å³ per formula unit, energy above the lowest 35.0 kJ/mol
   Cs: 14 O at 2.85–3.94 Å
   Lu: 8 O at 2.23–2.68 Å
   Mo: 6 O at 1.74–2.36 Å
   O: 2 Mo at 1.74–2.36 Å, 2 Cs at 2.85 Å
   O: 1 Mo at 1.82 Å, 2 Lu at 2.36–2.68 Å, 2 Cs at 3.11–3.94 Å
   O: 2 Mo at 1.99–2.07 Å, 1 Lu at 2.23 Å, 1 Cs at 3.10 Å
   O: 1 Mo at 1.78 Å, 1 Lu at 2.28 Å, 2 Cs at 3.00–3.28 Å
b) P-3m1, 243.8 Å³ per formula unit, energy above the lowest 32.8 kJ/mol
   Cs: 12 O at 3.19–3.45 Å
   Lu: 6 O at 2.19 Å
   Mo: 4 O at 1.72–1.78 Å
   O: 1 Mo at 1.78 Å, 1 Lu at 2.19 Å, 1 Cs at 3.19 Å
   O: 1 Mo at 1.72 Å, 3 Cs at 3.45 Å
c) Pccm, 183.7 Å³ per formula unit, energy above the lowest 0.0 kJ/mol
   Cs: 12 O at 3.05–3.86 Å
   Lu: 8 O at 2.24–2.39 Å
   Mo: 5 O at 1.71–2.63 Å
   O: 2 Mo at 1.85–2.63 Å, 2 Lu at 2.39 Å
   O: 1 Mo at 1.78 Å, 1 Lu at 2.24 Å, 1 Cs at 3.26 Å
   O: 1 Mo at 1.71 Å, 4 Cs at 3.05–3.86 Å


Polymorphs of CsLuS2 (±0.6 kcal/mol)

1) P6_3/mmc, 108.5 Å³ per formula unit, energy above the lowest 0.0 kcal/mol
   Cs: 6 S at 3.41 Å
   Lu: 6 S at 2.71 Å
   S: 3 Lu at 2.71 Å, 3 Cs at 3.41 Å
2) R-3m, 108.8 Å³ per formula unit, energy above the lowest 0.2 kcal/mol
   Cs: 6 S at 3.42 Å
   Lu: 6 S at 2.71 Å
   S: 3 Lu at 2.71 Å, 3 Cs at 3.42 Å